## Crystal structure (calculated, ±0.05 eV/atom)

### GdHg
Space group Pm-3m (No. 221), 2 atoms in the conventional cell
Cell: a = 3.693 Å
Gd ×1 at 0.0000 0.0000 0.0000; neighbours 8 Hg at 3.20 Å, 6 Gd at 3.69 Å
Hg ×1 at 0.5000 0.5000 0.5000; neighbours 8 Gd at 3.20 Å
Volume 50.4 Å³ per formula unit, formation energy -0.642 eV/atom